Crystal structures of Cs4CO4 (calculated, machine-learned potential, ±7 meV/atom)

1) C2, 207.7 Å³ per formula unit, relative energy 0 meV/atom; a = 13.036 Å, b = 5.471 Å, c = 6.757 Å, β = 120.5 °
   Cs (0.359, 0.832, 0.606): 5 O at 2.78–3.32 Å, 1 C at 2.97 Å
   Cs (0.358, 0.168, 0.119): 5 O at 2.79–3.28 Å, 1 C at 2.97 Å
   C (0.000, 0.999, 0.000): 4 O at 1.43 Å, 4 Cs at 2.97 Å
   O (0.426, 0.648, 0.049): 1 C at 1.43 Å, 5 Cs at 2.78–3.28 Å
   O (0.075, 0.850, 0.194): 1 C at 1.43 Å, 5 Cs at 2.79–3.32 Å

2) P-43m, 215.0 Å³ per formula unit, relative energy 47 meV/atom; a = 5.991 Å
   Cs (0.277, 0.723, 0.723): 6 O at 2.75–3.70 Å, 1 C at 2.88 Å
   C (0.000, 0.000, 0.000): 4 O at 1.43 Å, 4 Cs at 2.88 Å
   O (0.862, 0.862, 0.862): 1 C at 1.43 Å, 6 Cs at 2.75–3.70 Å

3) I-42m, 257.7 Å³ per formula unit, relative energy 40 meV/atom; a = 9.511 Å, c = 5.698 Å
   Cs (0.831, 0.169, 0.163): 5 O at 2.80–3.27 Å, 1 C at 2.98 Å
   C (0.000, 0.000, 0.500): 4 O at 1.43 Å, 4 Cs at 2.98 Å
   O (0.913, 0.913, 0.358): 1 C at 1.43 Å, 5 Cs at 2.80–3.27 Å

4) R3m, 215.2 Å³ per formula unit, relative energy 47 meV/atom; a = 8.445 Å, c = 10.453 Å
   Cs (0.184, 0.369, 0.924): 6 O at 2.73–3.76 Å, 1 C at 2.88 Å
   Cs (0.333, 0.667, 0.219): 6 O at 2.76–3.69 Å, 1 C at 2.88 Å
   C (0.333, 0.667, 0.494): 4 O at 1.43 Å, 4 Cs at 2.88 Å
   O (0.241, 0.759, 0.449): 1 C at 1.43 Å, 6 Cs at 2.76–3.69 Å
   O (0.333, 0.667, 0.631): 1 C at 1.43 Å, 6 Cs at 2.73–3.76 Å

* * *

Crystal structures of CsCaMg14

A) Cm, 420.0 Å³ per formula unit, energy above the lowest 0 meV/atom
   Cs: 2 Ca at 3.30 Å, 11 Mg at 3.37–3.83 Å
   Ca: 2 Cs at 3.30 Å, 11 Mg at 3.32–3.70 Å
   Mg: 5 to 12 Mg at 3.03–3.46 Å, 0 to 2 Ca at 3.32–3.70 Å, 0 to 2 Cs at 3.37–3.83 Å
B) P-6m2, 424.1 Å³ per formula unit, energy above the lowest 8 meV/atom
   Cs: 18 Mg at 3.38–4.71 Å
   Ca: 12 Mg at 3.30–3.38 Å
   Mg: 8 to 12 Mg at 3.17–3.48 Å, 0 to 2 Ca at 3.30–3.38 Å, 0 to 3 Cs at 3.38–4.71 Å

* * *

Crystal structures of CsLi2Cl3

A) Immm, 141.0 Å³ per formula unit, energy above the lowest 8 meV/atom
   Cs: 12 Cl at 3.42–4.19 Å
   Li: 5 Cl at 2.35–2.61 Å
   Cl: 4 Li at 2.44–2.61 Å, 4 Cs at 3.58–4.19 Å
   Cl: 2 Li at 2.35 Å, 4 Cs at 3.42 Å

B) Pbcn, 150.5 Å³ per formula unit, energy above the lowest 0 meV/atom
   Cs: 10 Cl at 3.49–3.91 Å
   Li: 4 Cl at 2.30–2.34 Å
   Cl: 3 Li at 2.32–2.34 Å, 3 Cs at 3.70–3.91 Å
   Cl: 2 Li at 2.30 Å, 4 Cs at 3.49–3.72 Å

* * *

Mixtures of solids and their lowest-energy products at 0 K

CsCl + Ca: no products of lower energy found
InF3 + FeF3: no products of lower energy found
3 IrF4 + 4 Ho ⟶ 3 Ir + 4 HoF3   -49.79 ± 0.4 eV
WSe2 + Dy2Se3: no products of lower energy found

* * *

Reactions of solids, 0 K

3 CsCl + CoCl2 → Cs3CoCl5   -13 ± 1.5 kcal/mol
MnTe + 3 CdTe → MnCd3Te4   1 ± 6 kcal/mol
4 MgO + H2O → Mg4H2O5   -2 ± 8 kcal/mol
Na2S + As2S3 → 2 NaAsS2   -23 ± 4 kcal/mol
RbI + 4 AgI → RbAg4I5   1 ± 1.7 kcal/mol
2 RbI + LaI3 → Rb2LaI5   -6 ± 1.3 kcal/mol
MoO3 + H2O → MoH2O4   1 ± 5 kcal/mol
SbF5 + 7 HF → H7SbF12   -15 ± 15 kcal/mol
GeSe2 + 4 CdSe → Cd4GeSe6   0 ± 8 kcal/mol
Ga2S3 + 4 BaS → Ba4Ga2S7   -24 ± 7 kcal/mol

* * *

Crystal structures of CsLiCl2 (±0.6 kcal/mol)

1) P4/nmm, 109.4 Å³ per formula unit, energy above the lowest 0.3 kcal/mol
   Cs: 9 Cl at 3.43–3.72 Å
   Li: 5 Cl at 2.33–2.54 Å
   Cl: 1 Li at 2.33 Å, 5 Cs at 3.43 Å
   Cl: 4 Li at 2.54 Å, 4 Cs at 3.72 Å
2) C2/c, 114.9 Å³ per formula unit, energy above the lowest 0.0 kcal/mol
   Cs: 8 Cl at 3.44–3.75 Å
   Li: 4 Cl at 2.29–2.34 Å
   Cl: 2 Li at 2.31 Å, 4 Cs at 3.50–3.59 Å
   Cl: 2 Li at 2.33 Å, 4 Cs at 3.44–3.75 Å
   Cl: 2 Li at 2.29 Å, 4 Cs at 3.60–3.66 Å

* * *

Relaxed crystal structures (±3 kJ/mol per atom)

Cs2IrCl5O
Space group Cmcm (No. 63), 36 atoms in the conventional cell
Cell: a = 7.048 Å, b = 16.337 Å, c = 8.471 Å
Cs ×4 at 0.5000 0.9684 0.2500; neighbours 9 Cl at 3.43–3.48 Å, 2 O at 3.57 Å
Cs ×4 at 0.0000 0.7734 0.2500; neighbours 12 Cl at 3.53–4.27 Å, 1 O at 3.74 Å
Ir ×4 at 0.5000 0.6116 0.2500; neighbours 1 O at 1.78 Å, 5 Cl at 2.34–2.39 Å
Cl ×4 at 0.5000 0.7582 0.2500; neighbours 1 Ir at 2.39 Å, 5 Cs at 3.43–4.27 Å
Cl ×16 at 0.2643 0.6172 0.0551; neighbours 1 Ir at 2.34 Å, 4 Cs at 3.48–3.56 Å
O ×4 at 0.5000 0.5026 0.2500; neighbours 1 Ir at 1.78 Å, 3 Cs at 3.57–3.74 Å
Volume 243.8 Å³ per formula unit, formation energy -1188 kJ/mol

---

Cs2KLuCl6
Space group Fm-3m (No. 225), 40 atoms in the conventional cell
Cell: a = 10.963 Å
Cs ×8 at 0.7500 0.7500 0.2500; neighbours 12 Cl at 3.88 Å
K ×4 at 0.5000 0.0000 0.5000; neighbours 6 Cl at 2.92 Å
Lu ×4 at 0.5000 0.5000 0.5000; neighbours 6 Cl at 2.56 Å
Cl ×24 at 0.7336 0.0000 0.0000; neighbours 1 Lu at 2.56 Å, 1 K at 2.92 Å, 4 Cs at 3.88 Å
Volume 329.4 Å³ per formula unit, formation energy -2403 kJ/mol

---

CsK2Mn3P4ClO14
Space group P2/c (No. 13), 50 atoms in the conventional cell
Cell: a = 7.561 Å, b = 5.348 Å, c = 18.864 Å, β = 100.97 °
Cs ×2 at 0.5000 0.2028 0.2500; neighbours 12 O at 3.17–4.03 Å, 2 Cl at 3.78 Å
K ×4 at 0.0861 0.2237 0.4151; neighbours 8 O at 2.68–3.18 Å, 1 Cl at 3.06 Å
Mn ×4 at 0.6081 0.2128 0.4606; neighbours 5 O at 2.05–2.30 Å
Mn ×2 at 0.0000 0.7180 0.2500; neighbours 4 O at 2.13 Å, 2 Cl at 2.66–2.68 Å
P ×4 at 0.7925 0.7183 0.4018; neighbours 4 O at 1.50–1.63 Å
P ×4 at 0.4068 0.6906 0.3725; neighbours 4 O at 1.49–1.62 Å
Cl ×2 at 0.0000 0.2197 0.2500; neighbours 2 Mn at 2.66–2.68 Å, 2 K at 3.06 Å, 2 Cs at 3.78 Å
O ×4 at 0.7901 0.4991 0.4525; neighbours 1 P at 1.52 Å, 1 Mn at 2.08 Å, 2 K at 2.88–2.90 Å
O ×4 at 0.8020 0.9656 0.4418; neighbours 1 P at 1.52 Å, 1 Mn at 2.05 Å, 2 K at 2.68–2.86 Å
O ×4 at 0.9311 0.6963 0.3550; neighbours 1 P at 1.50 Å, 1 Mn at 2.14 Å, 2 K at 2.92–3.18 Å
O ×4 at 0.4112 0.8829 0.4336; neighbours 1 P at 1.54 Å, 2 Mn at 2.09–2.30 Å, 1 K at 3.03 Å, 1 Cs at 4.03 Å
O ×4 at 0.2727 0.7465 0.3056; neighbours 1 P at 1.49 Å, 1 Mn at 2.13 Å, 2 Cs at 3.27–3.63 Å
O ×4 at 0.4015 0.4260 0.4011; neighbours 1 P at 1.52 Å, 1 Mn at 2.08 Å, 1 K at 2.68 Å, 1 Cs at 3.30 Å
O ×4 at 0.5982 0.7194 0.3469; neighbours 2 P at 1.62 Å, 2 Cs at 3.17–3.32 Å
Volume 374.4 Å³ per formula unit, formation energy -6117 kJ/mol

* * *

Relaxed crystal structures (±1.2 kcal/mol per atom)

### Cs2SCl6F
Space group Fm-3m (No. 225), 40 atoms in the conventional cell
Cell: a = 9.931 Å
Cs ×8; neighbours 12 Cl at 3.52 Å
S ×4; neighbours 6 Cl at 2.27 Å
Cl ×24; neighbours 1 S at 2.27 Å, 4 Cs at 3.52 Å
F ×4
Volume 244.8 Å³ per formula unit, formation energy -240 kcal/mol

---

### Ho2Ru3Ge5
Space group Ibam (No. 72), 40 atoms in the conventional cell
Cell: a = 9.752 Å, b = 12.380 Å, c = 5.687 Å
Ho ×8; neighbours 10 Ge at 2.95–3.42 Å, 7 Ru at 3.13–3.82 Å, 4 Ho at 3.96–4.48 Å
Ge ×4; neighbours 4 Ru at 2.48 Å, 2 Ge at 2.84 Å, 4 Ho at 3.18 Å
Ge ×8; neighbours 3 Ru at 2.46–2.55 Å, 4 Ge at 2.68–2.84 Å, 4 Ho at 3.09–3.28 Å
Ge ×8; neighbours 3 Ru at 2.39–2.48 Å, 2 Ge at 2.68 Å, 4 Ho at 2.95–3.42 Å
Ru ×4; neighbours 6 Ge at 2.48–2.55 Å, 2 Ru at 2.84 Å, 4 Ho at 3.45 Å
Ru ×8; neighbours 5 Ge at 2.39–2.48 Å, 5 Ho at 3.13–3.82 Å, 2 Ru at 3.34 Å
Volume 171.6 Å³ per formula unit, formation energy -159 kcal/mol

---

### Mg23Ce6C
Space group Fm-3m (No. 225), 120 atoms in the conventional cell
Cell: a = 14.388 Å
Ce ×24; neighbours 1 C at 2.65 Å, 12 Mg at 3.49–3.73 Å, 4 Ce at 3.74 Å
Mg ×32; neighbours 9 Mg at 2.94–3.20 Å, 3 Ce at 3.49 Å
Mg ×32; neighbours 10 Mg at 3.00–3.46 Å, 3 Ce at 3.73 Å
Mg ×24; neighbours 8 Mg at 2.94–3.16 Å, 4 Ce at 3.72 Å
Mg ×4; neighbours 8 Mg at 3.00 Å
C ×4; neighbours 6 Ce at 2.65 Å
Volume 744.6 Å³ per formula unit, formation energy -83 kcal/mol

---

### Zr4Os2C
Space group Fd-3m (No. 227), 112 atoms in the conventional cell
Cell: a = 12.402 Å
Zr ×16; neighbours 6 Os at 2.69 Å, 6 Zr at 3.20 Å
Zr ×48; neighbours 2 C at 2.32 Å, 4 Os at 2.92–3.20 Å, 10 Zr at 3.20–3.29 Å
Os ×32; neighbours 9 Zr at 2.69–3.20 Å, 3 Os at 2.95 Å
C ×16; neighbours 6 Zr at 2.32 Å
Volume 119.2 Å³ per formula unit, formation energy -88 kcal/mol

---

### MgCdTe
Space group P1 (No. 1), 6 atoms in the conventional cell
Cell: a = 4.274 Å, b = 6.193 Å, c = 7.164 Å, α = 114.94 °, β = 104.13 °, γ = 92.72 °
Mg ×1; neighbours 3 Cd at 2.79–3.43 Å, 2 Te at 2.83–2.85 Å, 1 Mg at 3.24 Å
Mg ×1; neighbours 3 Te at 2.78–2.89 Å, 2 Cd at 2.91–3.19 Å, 1 Mg at 3.24 Å
Cd ×1; neighbours 2 Mg at 2.91 Å, 3 Te at 2.93–3.50 Å, 1 Cd at 3.12 Å
Cd ×1; neighbours 3 Mg at 2.79–3.43 Å, 3 Te at 2.94–3.45 Å, 1 Cd at 3.12 Å
Te ×1; neighbours 3 Mg at 2.78–2.85 Å, 2 Cd at 2.93–3.23 Å
Te ×1; neighbours 2 Mg at 2.83–2.89 Å, 4 Cd at 2.94–3.50 Å
Volume 82.2 Å³ per formula unit, formation energy -26 kcal/mol

---

### BaGeAs2O8
Space group C2/m (No. 12), 24 atoms in the conventional cell
Cell: a = 8.037 Å, b = 5.293 Å, c = 7.757 Å, β = 95.13 °
Ba ×2; neighbours 10 O at 2.74–3.11 Å
Ge ×2; neighbours 6 O at 1.83–1.89 Å
As ×4; neighbours 4 O at 1.65–1.70 Å
O ×4; neighbours 1 As at 1.65 Å, 3 Ba at 2.74–3.11 Å
O ×8; neighbours 1 As at 1.70 Å, 1 Ge at 1.89 Å, 1 Ba at 2.80 Å
O ×4; neighbours 1 As at 1.67 Å, 1 Ge at 1.83 Å
Volume 164.3 Å³ per formula unit, formation energy -566 kcal/mol